Crystal structures (computed, from a machine-learned potential, ±3 kJ/mol per atom)

### YSeCl
Space group F-43m (No. 216), 12 atoms in the conventional cell
Cell: a = 6.794 Å
Y ×4 at 0.7500 0.7500 0.2500
Se ×4 at 0.5000 0.5000 0.5000
Cl ×4 at 0.7500 0.2500 0.2500
Volume 78.4 Å³ per formula unit, formation energy -427 kJ/mol

### Br2
Space group C2/m (No. 12), 6 atoms in the conventional cell
Cell: a = 7.447 Å, b = 7.374 Å, c = 3.950 Å, β = 118.66 °
Br ×4 at 0.7500 0.2500 0.0000
Br ×2 at 0.5000 0.5000 0.0000
Volume 63.4 Å³ per formula unit, formation energy 52 kJ/mol